Relaxed crystal structures (computed, ±0.05 eV/atom)

### MgFe2Ti2O6
Space group P-1 (No. 2), 11 atoms in the conventional cell
Cell: a = 5.097 Å, b = 5.100 Å, c = 5.754 Å, α = 64.92 °, β = 64.23 °, γ = 60.43 °
Mg ×1 at 0.0000 0.0000 0.0000; neighbours 6 O at 2.02–2.04 Å
Ti ×2 at 0.6460 0.6492 0.0422; neighbours 6 O at 1.98–2.17 Å, 1 Fe at 2.64 Å, 1 Ti at 2.87 Å
Fe ×2 at 0.8294 0.8269 0.5138; neighbours 6 O at 2.09–2.23 Å, 1 Ti at 2.64 Å
O ×2 at 0.7516 0.0601 0.7745; neighbours 2 Ti at 1.98–2.17 Å, 1 Mg at 2.02 Å, 2 Fe at 2.09–2.23 Å
O ×2 at 0.4115 0.7600 0.7666; neighbours 2 Ti at 2.01–2.12 Å, 1 Mg at 2.03 Å, 2 Fe at 2.09–2.20 Å
O ×2 at 0.0518 0.4161 0.7762; neighbours 2 Ti at 2.04–2.10 Å, 1 Mg at 2.04 Å, 2 Fe at 2.10–2.20 Å
Volume 112.9 Å³ per formula unit, formation energy -2.398 eV/atom

### PtN
Space group Fm-3m (No. 225), 8 atoms in the conventional cell
Cell: a = 4.428 Å
Pt ×4 at 0.5000 0.0000 0.5000; neighbours 6 N at 2.21 Å
N ×4 at 0.5000 0.0000 0.0000; neighbours 6 Pt at 2.21 Å
Volume 21.7 Å³ per formula unit, formation energy 1.472 eV/atom
Same arrangement of atoms: RbN, NpSe, CuBr, GaN

### KH6C2NS2O4
Space group P2_1/c (No. 14), 64 atoms in the conventional cell
Cell: a = 7.549 Å, b = 8.402 Å, c = 11.824 Å, β = 107.52 °
K ×4 at 0.4322 0.0235 0.2111; neighbours 6 O at 2.72–2.91 Å, 1 N at 2.90 Å
H ×4 at 0.9835 0.2187 0.8271; neighbours 1 C at 1.09 Å
H ×4 at 0.0662 0.1640 0.9810; neighbours 1 C at 1.09 Å
H ×4 at 0.2263 0.2252 0.9031; neighbours 1 C at 1.09 Å
H ×4 at 0.2641 0.0278 0.4759; neighbours 1 C at 1.09 Å
H ×4 at 0.1442 0.5971 0.0505; neighbours 1 C at 1.09 Å
H ×4 at 0.0794 0.5982 0.8914; neighbours 1 C at 1.09 Å
C ×4 at 0.1930 0.9144 0.4733; neighbours 3 H at 1.09 Å, 1 S at 1.76 Å
C ×4 at 0.9037 0.8347 0.1033; neighbours 3 H at 1.09 Å, 1 S at 1.75 Å
S ×4 at 0.3598 0.7348 0.9818; neighbours 2 O at 1.45 Å, 1 N at 1.58 Å, 1 C at 1.76 Å
S ×4 at 0.1178 0.5315 0.3550; neighbours 2 O at 1.45 Å, 1 N at 1.60 Å, 1 C at 1.75 Å
N ×4 at 0.7371 0.0974 0.0264; neighbours 2 S at 1.58–1.60 Å, 1 K at 2.90 Å
O ×4 at 0.5111 0.2265 0.3994; neighbours 1 S at 1.45 Å, 2 K at 2.72–2.91 Å
O ×4 at 0.0624 0.3924 0.6689; neighbours 1 S at 1.45 Å, 1 K at 2.77 Å
O ×4 at 0.4407 0.7052 0.8868; neighbours 1 S at 1.45 Å, 2 K at 2.82–2.85 Å
O ×4 at 0.8092 0.0317 0.2453; neighbours 1 S at 1.45 Å, 1 K at 2.75 Å
Volume 178.8 Å³ per formula unit, formation energy -0.735 eV/atom

### KBa2V2ClO7
Space group P6_3mc (No. 186), 26 atoms in the conventional cell
Cell: a = 5.720 Å, c = 15.057 Å
K ×2 at 0.6667 0.3333 0.4485; neighbours 9 O at 2.81–2.94 Å, 1 Cl at 3.02 Å
Ba ×2 at 0.6667 0.3333 0.7521; neighbours 9 O at 2.86–3.30 Å, 3 Cl at 3.30 Å
Ba ×2 at 0.3333 0.6667 0.5441; neighbours 9 O at 2.70–2.97 Å, 1 Cl at 3.07 Å
V ×2 at 0.0000 0.0000 0.1324; neighbours 4 O at 1.69–1.79 Å
V ×2 at 0.0000 0.0000 0.8704; neighbours 4 O at 1.68–1.79 Å
Cl ×2 at 0.6667 0.3333 0.2481; neighbours 1 K at 3.02 Å, 4 Ba at 3.07–3.30 Å
O ×2 at 0.0000 0.0000 0.2512; neighbours 2 V at 1.79 Å, 3 Ba at 3.30 Å
O ×6 at 0.6778 0.8389 0.0964; neighbours 1 V at 1.69 Å, 1 K at 2.81 Å, 3 Ba at 2.90–2.97 Å
O ×6 at 0.3237 0.1619 0.9046; neighbours 1 V at 1.68 Å, 2 Ba at 2.70–2.86 Å, 2 K at 2.94 Å
Volume 213.3 Å³ per formula unit, formation energy -2.867 eV/atom

### Rb3NdCl6O2
Space group P6_3/m (No. 176), 72 atoms in the conventional cell
Cell: a = 11.876 Å, c = 16.459 Å
Rb ×4 at 0.3333 0.6667 0.3942; neighbours 6 Cl at 3.28–3.46 Å, 3 O at 3.71 Å
Rb ×12 at 0.9240 0.3792 0.3791; neighbours 1 O at 2.94 Å, 7 Cl at 3.11–3.46 Å
Rb ×2 at 0.0000 0.0000 0.5000; neighbours 6 Cl at 3.16 Å
Nd ×6 at 0.1985 0.2275 0.2500; neighbours 2 O at 2.49 Å, 6 Cl at 2.77–2.83 Å
Cl ×12 at 0.9783 0.1525 0.3491; neighbours 2 Nd at 2.82 Å, 2 Rb at 3.11–3.16 Å
Cl ×12 at 0.7097 0.1270 0.4779; neighbours 4 Rb at 3.21–3.46 Å
Cl ×6 at 0.1821 0.4523 0.2500; neighbours 1 Nd at 2.77 Å, 4 Rb at 3.28–3.46 Å
Cl ×6 at 0.6964 0.1579 0.2500; neighbours 1 Nd at 2.78 Å, 4 Rb at 3.30–3.41 Å
O ×12 at 0.3408 0.3605 0.3641; neighbours 1 Nd at 2.49 Å, 2 Rb at 2.94–3.71 Å
Volume 335.0 Å³ per formula unit, formation energy -1.628 eV/atom
Same arrangement of atoms: Rb3LaCl6O2, Rb3PrCl6O2

### Li3MnVP3O12
Space group P1 (No. 1), 80 atoms in the conventional cell
Cell: a = 9.651 Å, b = 9.679 Å, c = 9.715 Å, α = 85.39 °, β = 87.05 °, γ = 87.00 °
Li: neighbours 3 to 5 O at 1.83–2.39 Å
Mn: neighbours 6 O at 1.87–2.27 Å
V: neighbours 6 O at 1.80–2.10 Å
P: neighbours 4 O at 1.49–1.61 Å
O: neighbours 1 P at 1.49–1.61 Å, 0 to 2 Mn at 1.87–2.27 Å, 0 to 3 Li at 1.83–2.39 Å, 0 to 1 V at 1.80–2.10 Å
Volume 225.6 Å³ per formula unit, formation energy -2.529 eV/atom

### MgCr4O8
Space group Cm (No. 8), 26 atoms in the conventional cell
Cell: a = 13.860 Å, b = 2.914 Å, c = 9.109 Å, β = 130.56 °
Mg ×2 at 0.6611 0.0000 0.1345; neighbours 5 O at 2.05–2.10 Å
Cr ×2 at 0.8634 0.5000 0.1645; neighbours 6 O at 1.91–2.10 Å
Cr ×2 at 0.8606 0.0000 0.5127; neighbours 6 O at 1.82–2.13 Å
Cr ×2 at 0.1561 0.0000 0.4799; neighbours 6 O at 1.81–1.97 Å
Cr ×2 at 0.1538 0.5000 0.8103; neighbours 6 O at 1.90–2.06 Å
O ×2 at 0.1442 0.0000 0.6669; neighbours 3 Cr at 1.81–1.90 Å
O ×2 at 0.0446 0.5000 0.3292; neighbours 3 Cr at 1.91 Å
O ×2 at 0.9669 0.5000 0.6483; neighbours 3 Cr at 1.86–1.98 Å
O ×2 at 0.8591 0.0000 0.3067; neighbours 3 Cr at 1.86–1.98 Å, 1 Mg at 2.10 Å
O ×2 at 0.8354 0.0000 0.0026; neighbours 3 Cr at 1.92 Å
O ×2 at 0.7161 0.5000 0.3341; neighbours 3 Cr at 1.97–2.13 Å, 2 Mg at 2.05 Å
O ×2 at 0.1644 0.0000 0.9802; neighbours 2 Mg at 2.05 Å, 3 Cr at 2.06–2.10 Å
O ×2 at 0.2794 0.5000 0.6087; neighbours 3 Cr at 1.82–1.95 Å
Volume 139.8 Å³ per formula unit, formation energy -2.213 eV/atom

### Er2Mn3Si5
Space group P4/mnc (No. 128), 40 atoms in the conventional cell
Cell: a = 10.511 Å, c = 5.384 Å
Er ×8 at 0.5741 0.7379 0.5000; neighbours 9 Si at 2.75–3.09 Å, 7 Mn at 3.05–3.53 Å, 4 Er at 3.70–3.88 Å
Mn ×8 at 0.1424 0.8795 0.5000; neighbours 6 Si at 2.38–2.41 Å, 2 Mn at 2.77 Å, 5 Er at 3.05–3.53 Å
Mn ×4 at 0.5000 0.0000 0.2500; neighbours 6 Si at 2.37–2.62 Å, 2 Mn at 2.69 Å, 4 Er at 3.16 Å
Si ×4 at 0.0000 0.0000 0.7570; neighbours 4 Mn at 2.40 Å, 1 Si at 2.62 Å, 4 Er at 2.93 Å
Si ×8 at 0.3241 0.8241 0.2500; neighbours 3 Mn at 2.41–2.62 Å, 2 Si at 2.50 Å, 4 Er at 3.02–3.09 Å
Si ×8 at 0.4754 0.1843 0.0000; neighbours 4 Mn at 2.37–2.40 Å, 2 Si at 2.50 Å, 3 Er at 2.75–2.86 Å
Volume 148.7 Å³ per formula unit, formation energy -0.614 eV/atom
Same arrangement of atoms: Tm2Mn3Si5, Lu2Mn3Si5, Dy2Fe3Si5, Tm2Fe3Si5